# Crystal structures of Co3Ni (calculated, ±3 kJ/mol)

a) P6_3/mmc, 42.9 Å³ per formula unit, energy above the lowest 0.0 kJ/mol
   Co: 8 Co at 2.46–2.50 Å, 4 Ni at 2.47 Å
   Ni: 12 Co at 2.47 Å
b) Pm-3m, 43.0 Å³ per formula unit, energy above the lowest 5.5 kJ/mol
   Co: 8 Co at 2.48 Å, 4 Ni at 2.48 Å
   Ni: 12 Co at 2.48 Å
c) P-6m2, 42.9 Å³ per formula unit, energy above the lowest 6.1 kJ/mol
   Co: 12 Co at 2.47 Å
   Co: 9 Co at 2.47 Å, 3 Ni at 2.48 Å
   Ni: 6 Co at 2.48 Å, 6 Ni at 2.48 Å

---

# Relaxed crystal structure (±1.2 kcal/mol per atom)

Mg14CoNi
Space group P-6m2 (No. 187), 16 atoms in the conventional cell
Cell: a = 6.172 Å, c = 9.763 Å
Mg ×3; neighbours 10 Mg at 3.02–3.09 Å, 2 Co at 3.09 Å
Mg ×3; neighbours 10 Mg at 3.02–3.09 Å, 2 Ni at 3.09 Å
Mg ×6; neighbours 10 Mg at 2.93–3.25 Å, 1 Ni at 2.96 Å, 1 Co at 2.98 Å
Mg ×2; neighbours 12 Mg at 3.02–3.09 Å
Co ×1; neighbours 12 Mg at 2.98–3.09 Å
Ni ×1; neighbours 12 Mg at 2.96–3.09 Å
Volume 322.1 Å³ per formula unit, formation energy 29 kcal/mol
Same arrangement of atoms: SrMg14Y, KMg14Ce, Mg14WSn, LiCaMg14

---

# Relaxed crystal structures (±0.03 eV/atom)

Li10Co3Ni7O20
Space group C2/m (No. 12), 80 atoms in the conventional cell
Cell: a = 22.445 Å, b = 2.778 Å, c = 11.324 Å, β = 112.35 °
Li ×4 at 0.6993 0.0000 0.1494
Li ×4 at 0.6980 0.0000 0.6464
Li ×4 at 0.8985 0.0000 0.5463
Li ×4 at 0.9026 0.0000 0.0567
Li ×4 at 0.5024 0.0000 0.7556
Co ×4 at 0.9003 0.0000 0.3012
Co ×2 at 0.0000 0.5000 0.0000
Ni ×4 at 0.9030 0.0000 0.8005
Ni ×4 at 0.6997 0.0000 0.3982
Ni ×4 at 0.6977 0.0000 0.9004
Ni ×2 at 0.5000 0.0000 0.5000
O ×4 at 0.7995 0.0000 0.9833
O ×4 at 0.9921 0.0000 0.3809
O ×4 at 0.6002 0.0000 0.5835
O ×4 at 0.8077 0.0000 0.2183
O ×4 at 0.8004 0.0000 0.7162
O ×4 at 0.9987 0.0000 0.1133
O ×4 at 0.5924 0.0000 0.0820
O ×4 at 0.8000 0.0000 0.4883
O ×4 at 0.9009 0.5000 0.6861
O ×4 at 0.9009 0.5000 0.1871
Volume 326.6 Å³ per formula unit, formation energy -1.614 eV/atom

Li3CoNi2O6
Space group C2/m (No. 12), 24 atoms in the conventional cell
Cell: a = 12.800 Å, b = 2.780 Å, c = 5.654 Å, β = 103.06 °
Li ×2 at 0.0000 0.0000 0.5000
Li ×4 at 0.3398 0.0000 0.1742
Co ×2 at 0.5000 0.5000 0.0000
Ni ×4 at 0.3364 0.0000 0.6648
O ×4 at 0.3459 0.5000 0.8990
O ×4 at 0.0012 0.5000 0.7710
O ×4 at 0.1691 0.0000 0.5657
Volume 98.0 Å³ per formula unit, formation energy -1.618 eV/atom

Li5Co3Ni2O10
Space group P1 (No. 1), 40 atoms in the conventional cell
Cell: a = 4.856 Å, b = 7.471 Å, c = 9.994 Å, α = 109.68 °, β = 97.69 °, γ = 102.63 °
Li ×1 at 0.2484 0.2513 0.7502
Li ×1 at 0.7518 0.7506 0.2510
Li ×1 at 0.7509 0.9597 0.5439
Li ×1 at 0.2528 0.4549 0.0394
Li ×1 at 0.7353 0.5434 0.9501
Li ×1 at 0.2531 0.0452 0.4624
Li ×1 at 0.2463 0.6342 0.8575
Li ×1 at 0.7449 0.1306 0.3573
Li ×1 at 0.2511 0.8726 0.6473
Li ×1 at 0.7552 0.3635 0.1413
Co ×1 at 0.2495 0.2486 0.2487
Co ×1 at 0.2450 0.4431 0.5446
Co ×1 at 0.2519 0.0557 0.9531
Co ×1 at 0.7500 0.7514 0.7497
Co ×1 at 0.7526 0.9539 0.0543
Co ×1 at 0.7477 0.5434 0.4430
Ni ×1 at 0.7515 0.3439 0.6505
Ni ×1 at 0.7481 0.1590 0.8505
Ni ×1 at 0.2531 0.8472 0.1526
Ni ×1 at 0.2552 0.6521 0.3507
O ×1 at 0.9958 0.8201 0.9564
O ×1 at 0.4825 0.3075 0.4367
O ×1 at 0.4923 0.6760 0.5324
O ×1 at 0.0160 0.1906 0.0615
O ×1 at 0.9755 0.5753 0.6275
O ×1 at 0.4709 0.0886 0.1406
O ×1 at 0.5212 0.9248 0.8700
O ×1 at 0.0274 0.4112 0.3564
O ×1 at 0.9769 0.3940 0.8506
O ×1 at 0.4812 0.8831 0.3504
O ×1 at 0.5221 0.1116 0.6531
O ×1 at 0.0404 0.6144 0.1697
O ×1 at 0.0071 0.0118 0.7730
O ×1 at 0.4958 0.4953 0.2642
O ×1 at 0.4901 0.4913 0.7246
O ×1 at 0.0042 0.0014 0.2334
O ×1 at 0.9947 0.2146 0.5493
O ×1 at 0.5021 0.7213 0.0548
O ×1 at 0.5056 0.2874 0.9514
O ×1 at 0.0040 0.7757 0.4460
Volume 162.3 Å³ per formula unit, formation energy -1.612 eV/atom

Li4Co3NiO8
Space group C2/m (No. 12), 32 atoms in the conventional cell
Cell: a = 9.815 Å, b = 5.587 Å, c = 5.656 Å, β = 124.61 °
Li ×4 at 0.2500 0.7500 0.5000
Li ×2 at 0.5000 0.0000 0.5000
Li ×2 at 0.5000 0.5000 0.5000
Co ×2 at 0.0000 0.5000 0.0000
Co ×4 at 0.2500 0.7500 0.0000
Ni ×2 at 0.0000 0.0000 0.0000
O ×8 at 0.4863 0.7469 0.2146
O ×4 at 0.2457 0.5000 0.7650
O ×4 at 0.2625 0.0000 0.7814
Volume 127.6 Å³ per formula unit, formation energy -1.710 eV/atom

---

# Average Li voltages between lowest structures, 0 K (±0.14 V)

| composition without Li | step | Li per unit of it | voltage against Li metal (V) |
| --- | --- | --- | --- |
| CoNi5O12 | Li4CoNi5O12 to Li6CoNi5O12 | 4 to 6 | 3.40 |